# Crystal structures (calculated, ±0.03 eV per atom)

### Mn3CrP6O24
Space group R3 (No. 146), 102 atoms in the conventional cell
Cell: a = 8.045 Å, c = 21.161 Å
Mn ×3 at 0.3333 0.6667 0.5274; neighbours 6 O at 1.85 Å
Mn ×3 at 0.0000 0.0000 0.6450; neighbours 6 O at 1.87–1.89 Å
Mn ×3 at 0.0000 0.0000 0.3528; neighbours 6 O at 1.85–1.90 Å
Cr ×3 at 0.6667 0.3333 0.4716; neighbours 6 O at 1.79–1.83 Å
P ×9 at 0.3824 0.0470 0.5850; neighbours 4 O at 1.51–1.56 Å
P ×9 at 0.3325 0.3880 0.4155; neighbours 4 O at 1.51–1.57 Å
O ×9 at 0.4640 0.8851 0.3626; neighbours 1 P at 1.53 Å, 1 Mn at 1.87 Å
O ×9 at 0.2997 0.8326 0.5792; neighbours 1 P at 1.51 Å, 1 Mn at 1.85 Å
O ×9 at 0.2246 0.0955 0.5953; neighbours 1 P at 1.52 Å, 1 Mn at 1.89 Å
O ×9 at 0.4816 0.1465 0.5216; neighbours 1 P at 1.56 Å, 1 Cr at 1.83 Å
O ×9 at 0.3401 0.4780 0.4789; neighbours 1 P at 1.51 Å, 1 Mn at 1.86 Å
O ×9 at 0.4758 0.3105 0.4220; neighbours 1 P at 1.57 Å, 1 Cr at 1.79 Å
O ×9 at 0.1327 0.2218 0.4042; neighbours 1 P at 1.51 Å, 1 Mn at 1.90 Å
O ×9 at 0.8842 0.4202 0.6367; neighbours 1 P at 1.53 Å, 1 Mn at 1.85 Å
Volume 395.3 Å³ per formula unit, formation energy -70.30 eV per formula unit

---

### Mn5CrP6O24
Space group P1 (No. 1), 36 atoms in the conventional cell
Cell: a = 8.368 Å, b = 8.373 Å, c = 8.388 Å, α = 60.38 °, β = 60.45 °, γ = 89.97 °
Mn ×1 at 0.0003 0.0004 0.9965; neighbours 6 O at 2.17–2.26 Å
Mn ×1 at 0.9285 0.6422 0.7154; neighbours 6 O at 1.82–1.93 Å
Mn ×1 at 0.4989 0.4990 0.9983; neighbours 6 O at 2.11–2.22 Å
Mn ×1 at 0.5707 0.8587 0.2850; neighbours 6 O at 1.81–1.93 Å
Mn ×1 at 0.0704 0.3563 0.2899; neighbours 6 O at 1.88–2.16 Å
Cr ×1 at 0.4253 0.1417 0.7166; neighbours 6 O at 1.91–2.01 Å
P ×1 at 0.7491 0.9540 0.7967; neighbours 4 O at 1.49–1.56 Å
P ×1 at 0.7490 0.5416 0.5000; neighbours 4 O at 1.50–1.56 Å
P ×1 at 0.7512 0.2513 0.2083; neighbours 4 O at 1.50–1.56 Å
P ×1 at 0.2552 0.7534 0.7808; neighbours 4 O at 1.52–1.54 Å
P ×1 at 0.2487 0.4633 0.5006; neighbours 4 O at 1.52–1.54 Å
P ×1 at 0.2467 0.0354 0.2155; neighbours 4 O at 1.52–1.54 Å
O ×1 at 0.9340 0.5152 0.3603; neighbours 1 P at 1.51 Å, 1 Mn at 1.88 Å
O ×1 at 0.9375 0.2980 0.1876; neighbours 1 P at 1.51 Å, 1 Mn at 1.89 Å
O ×1 at 0.9351 0.1117 0.5950; neighbours 1 P at 1.49 Å, 1 Mn at 2.00 Å
O ×1 at 0.7524 0.9197 0.9957; neighbours 1 P at 1.56 Å, 2 Mn at 1.90–2.19 Å
O ×1 at 0.5662 0.9869 0.8155; neighbours 1 P at 1.50 Å, 1 Cr at 1.91 Å
O ×1 at 0.7408 0.7567 0.8205; neighbours 1 P at 1.56 Å, 2 Mn at 1.91–2.20 Å
O ×1 at 0.7552 0.7429 0.3316; neighbours 1 P at 1.55 Å, 2 Mn at 1.92–2.26 Å
O ×1 at 0.7441 0.5589 0.6786; neighbours 1 P at 1.56 Å, 2 Mn at 1.91–2.21 Å
O ×1 at 0.4340 0.8319 0.5494; neighbours 1 P at 1.52 Å, 1 Mn at 1.81 Å
O ×1 at 0.7443 0.4215 0.0177; neighbours 1 P at 1.56 Å, 2 Mn at 1.93–2.21 Å
O ×1 at 0.2334 0.9146 0.8209; neighbours 1 P at 1.54 Å, 1 Cr at 1.98 Å, 1 Mn at 2.17 Å
O ×1 at 0.4309 0.6225 0.3853; neighbours 1 P at 1.52 Å, 1 Mn at 1.84 Å
O ×1 at 0.5661 0.3812 0.6307; neighbours 1 P at 1.50 Å, 1 Cr at 1.91 Å
O ×1 at 0.7585 0.0854 0.1716; neighbours 1 P at 1.56 Å, 2 Mn at 1.93–2.20 Å
O ×1 at 0.2836 0.5892 0.9455; neighbours 1 P at 1.52 Å, 2 Mn at 2.11–2.16 Å
O ×1 at 0.5694 0.2020 0.4195; neighbours 1 P at 1.50 Å, 1 Cr at 1.93 Å
O ×1 at 0.2644 0.4563 0.3135; neighbours 1 P at 1.54 Å, 2 Mn at 1.96–2.22 Å
O ×1 at 0.2348 0.2659 0.6761; neighbours 1 P at 1.53 Å, 1 Cr at 1.98 Å, 1 Mn at 2.22 Å
O ×1 at 0.2608 0.2290 0.1947; neighbours 1 P at 1.54 Å, 2 Mn at 1.97–2.21 Å
O ×1 at 0.4363 0.0001 0.1814; neighbours 1 P at 1.52 Å, 1 Mn at 1.84 Å
O ×1 at 0.2303 0.0571 0.0321; neighbours 1 P at 1.53 Å, 1 Cr at 2.01 Å, 1 Mn at 2.17 Å
O ×1 at 0.0660 0.8717 0.4353; neighbours 1 P at 1.52 Å, 1 Mn at 1.85 Å
O ×1 at 0.0663 0.6876 0.8109; neighbours 1 P at 1.53 Å, 1 Mn at 1.82 Å
O ×1 at 0.0617 0.4969 0.6271; neighbours 1 P at 1.52 Å, 1 Mn at 1.83 Å
Volume 420.9 Å³ per formula unit, formation energy -83.91 eV per formula unit

---

### Mn7CrP12O48
Space group P1 (No. 1), 68 atoms in the conventional cell
Cell: a = 7.999 Å, b = 8.335 Å, c = 11.217 Å, α = 89.53 °, β = 89.47 °, γ = 89.89 °
Mn: neighbours 6 O at 1.82–1.94 Å
Cr: neighbours 6 O at 1.77–1.85 Å
P: neighbours 4 O at 1.50–1.60 Å
O: neighbours 1 P at 1.50–1.60 Å, 0 to 1 Mn at 1.82–1.94 Å, 0 to 1 Cr at 1.77–1.85 Å
Volume 747.8 Å³ per formula unit, formation energy -139.20 eV per formula unit